# Relaxed crystal structure (calculated, ±0.05 eV/atom)

MnCoRhSn
Space group F-43m (No. 216), 16 atoms in the conventional cell
Cell: a = 6.129 Å
Mn ×4 at 0.0000 0.5000 0.0000
Co ×4 at 0.2500 0.2500 0.2500
Sn ×4 at 0.0000 0.0000 0.0000
Rh ×4 at 0.2500 0.2500 0.7500
Volume 57.6 Å³ per formula unit, formation energy -0.383 eV/atom
Same arrangement of atoms: VFeCoGa, TiFeCoGa, TiFeCoGe, VFeCoSb